# Crystal structure (calculated, from a machine-learned potential, ±0.7 kcal/mol per atom)

### Zr2N2O
Space group Pm (No. 6), 20 atoms in the conventional cell
Cell: a = 8.397 Å, b = 3.116 Å, c = 8.502 Å, β = 90.16 °
Zr ×1 at 0.8261 0.5000 0.0006; neighbours 4 N at 2.12–2.23 Å, 3 O at 2.26–2.28 Å
Zr ×1 at 0.4981 0.5000 0.1905; neighbours 5 O at 2.21–2.60 Å, 3 N at 2.24–2.27 Å
Zr ×1 at 0.9942 0.0000 0.3172; neighbours 5 N at 2.19–2.32 Å, 3 O at 2.30–2.81 Å
Zr ×1 at 0.3173 0.0000 0.4978; neighbours 5 N at 2.15–2.25 Å, 2 O at 2.23–2.33 Å
Zr ×1 at 0.6777 0.5000 0.5116; neighbours 6 N at 2.20–2.24 Å, 1 O at 2.34 Å
Zr ×1 at 0.9969 0.5000 0.6821; neighbours 6 N at 2.24–2.65 Å, 2 O at 2.26 Å
Zr ×1 at 0.5076 0.0000 0.8129; neighbours 6 N at 2.24–2.30 Å, 2 O at 2.28–2.78 Å
Zr ×1 at 0.1842 0.0000 0.9957; neighbours 5 N at 2.18–2.25 Å, 2 O at 2.23–2.29 Å
N ×1 at 0.0575 0.5000 0.1242; neighbours 5 Zr at 2.18–2.32 Å
N ×1 at 0.5528 0.0000 0.3768; neighbours 5 Zr at 2.20–2.27 Å
N ×1 at 0.1303 0.5000 0.4486; neighbours 5 Zr at 2.23–2.28 Å
N ×1 at 0.8675 0.0000 0.5424; neighbours 5 Zr at 2.19–2.24 Å
N ×1 at 0.4396 0.5000 0.6248; neighbours 5 Zr at 2.15–2.30 Å
N ×1 at 0.6953 0.5000 0.7720; neighbours 5 Zr at 2.22–2.65 Å
N ×1 at 0.9455 0.0000 0.8788; neighbours 5 Zr at 2.12–2.33 Å
N ×1 at 0.3733 0.5000 0.9579; neighbours 5 Zr at 2.24–2.29 Å
O ×1 at 0.6341 0.0000 0.0511; neighbours 5 Zr at 2.27–2.28 Å
O ×1 at 0.3151 0.0000 0.2239; neighbours 5 Zr at 2.21–2.81 Å
O ×1 at 0.7993 0.5000 0.2645; neighbours 5 Zr at 2.26–2.60 Å
O ×1 at 0.1874 0.0000 0.7266; neighbours 5 Zr at 2.23–2.78 Å
Volume 55.6 Å³ per formula unit, formation energy -255 kcal/mol